## Relaxed crystal structures (calculated, ±0.7 kcal/mol per atom)

### Li3MnVP3O12
Space group P1 (No. 1), 80 atoms in the conventional cell
Cell: a = 8.442 Å, b = 8.504 Å, c = 12.439 Å, α = 105.87 °, β = 105.72 °, γ = 95.73 °
Li: neighbours 4 to 6 O at 2.00–2.48 Å
Mn: neighbours 6 O at 1.89–2.30 Å
V: neighbours 6 O at 1.92–2.14 Å
P: neighbours 4 O at 1.49–1.58 Å
O: neighbours 1 P at 1.49–1.58 Å, 0 to 1 V at 1.92–2.14 Å, 0 to 3 Li at 2.00–2.48 Å, 0 to 1 Mn at 1.89–2.30 Å
Volume 203.0 Å³ per formula unit, formation energy -1174 kcal/mol

---

### Li6Mn3VP6O24
Space group P1 (No. 1), 80 atoms in the conventional cell
Cell: a = 8.395 Å, b = 8.544 Å, c = 12.090 Å, α = 89.29 °, β = 88.19 °, γ = 89.44 °
Li: neighbours 4 O at 1.89–2.12 Å
Mn: neighbours 6 O at 1.85–2.49 Å
V: neighbours 6 O at 1.89–2.18 Å
P: neighbours 4 O at 1.50–1.56 Å
O: neighbours 1 P at 1.50–1.56 Å, 0 to 2 Li at 1.89–2.12 Å, 0 to 1 Mn at 1.85–2.49 Å, 0 to 1 V at 1.89–2.18 Å
Volume 433.3 Å³ per formula unit, formation energy -2327 kcal/mol

---

### Li3MnVP3O12
Space group P1 (No. 1), 80 atoms in the conventional cell
Cell: a = 9.685 Å, b = 9.694 Å, c = 9.697 Å, α = 85.74 °, β = 86.96 °, γ = 86.65 °
Li: neighbours 3 to 4 O at 1.81–2.45 Å
Mn: neighbours 6 O at 1.89–2.30 Å
V: neighbours 6 O at 1.80–2.13 Å
P: neighbours 4 O at 1.49–1.59 Å
O: neighbours 1 P at 1.49–1.59 Å, 0 to 2 Mn at 1.89–2.30 Å, 0 to 3 Li at 1.81–2.45 Å, 0 to 2 V at 1.80–2.13 Å
Volume 226.3 Å³ per formula unit, formation energy -1166 kcal/mol

---

### Li3MnVP3O12
Space group P1 (No. 1), 40 atoms in the conventional cell
Cell: a = 8.277 Å, b = 8.281 Å, c = 8.950 Å, α = 117.11 °, β = 90.22 °, γ = 119.81 °
Li ×1 at 0.7246 0.0707 0.1328
Li ×1 at 0.0646 0.8084 0.1335
Li ×1 at 0.8318 0.0791 0.6361
Li ×1 at 0.6630 0.5978 0.8513
Li ×1 at 0.1857 0.2015 0.0467
Li ×1 at 0.2440 0.8166 0.6475
Mn ×1 at 0.8421 0.6977 0.5580
Mn ×1 at 0.1425 0.2935 0.4321
V ×1 at 0.3358 0.6819 0.0371
V ×1 at 0.6448 0.3125 0.9706
P ×1 at 0.0422 0.5041 0.2464
P ×1 at 0.4476 0.1990 0.2414
P ×1 at 0.7383 0.7993 0.2429
P ×1 at 0.2565 0.2143 0.7539
P ×1 at 0.5319 0.8077 0.7549
P ×1 at 0.9459 0.4882 0.7587
O ×1 at 0.8257 0.3318 0.1253
O ×1 at 0.1262 0.3752 0.2350
O ×1 at 0.1571 0.6586 0.1785
O ×1 at 0.4767 0.0104 0.1701
O ×1 at 0.4838 0.2859 0.1093
O ×1 at 0.7818 0.6396 0.1021
O ×1 at 0.0418 0.6399 0.4306
O ×1 at 0.2321 0.1078 0.2236
O ×1 at 0.5847 0.3861 0.4193
O ×1 at 0.5172 0.7058 0.1737
O ×1 at 0.8569 0.0102 0.2452
O ×1 at 0.7765 0.8227 0.4175
O ×1 at 0.2076 0.1863 0.5796
O ×1 at 0.1427 0.0038 0.7563
O ×1 at 0.4788 0.3195 0.8217
O ×1 at 0.3570 0.6282 0.5949
O ×1 at 0.7307 0.8785 0.7276
O ×1 at 0.9499 0.3302 0.5896
O ×1 at 0.2089 0.3708 0.8973
O ×1 at 0.5271 0.7463 0.8972
O ×1 at 0.5095 0.0033 0.8250
O ×1 at 0.8222 0.3489 0.8367
O ×1 at 0.8639 0.6117 0.7493
O ×1 at 0.1558 0.6683 0.8933
Volume 226.1 Å³ per formula unit, formation energy -1177 kcal/mol

---

### Li6MnV3P6O24
Space group P1 (No. 1), 80 atoms in the conventional cell
Cell: a = 8.434 Å, b = 8.449 Å, c = 12.536 Å, α = 105.90 °, β = 105.98 °, γ = 94.84 °
Li: neighbours 4 to 6 O at 1.92–2.48 Å
Mn: neighbours 6 O at 1.91–2.27 Å
V: neighbours 6 O at 1.92–2.12 Å
P: neighbours 4 O at 1.49–1.58 Å
O: neighbours 1 P at 1.49–1.58 Å, 0 to 2 V at 1.92–2.12 Å, 0 to 3 Li at 1.92–2.48 Å, 0 to 1 Mn at 1.91–2.27 Å
Volume 406.8 Å³ per formula unit, formation energy -2382 kcal/mol

---

### Li3MnVP3O12
Space group P1 (No. 1), 80 atoms in the conventional cell
Cell: a = 8.460 Å, b = 8.555 Å, c = 12.031 Å, α = 90.05 °, β = 91.44 °, γ = 90.38 °
Li: neighbours 4 O at 1.90–2.10 Å
Mn: neighbours 6 O at 1.85–2.39 Å
V: neighbours 6 O at 1.88–2.18 Å
P: neighbours 4 O at 1.49–1.56 Å
O: neighbours 1 P at 1.49–1.56 Å, 0 to 2 Li at 1.90–2.10 Å, 0 to 1 V at 1.88–2.18 Å, 0 to 1 Mn at 1.85–2.39 Å
Volume 217.6 Å³ per formula unit, formation energy -1181 kcal/mol

---

### Li4MnV3P8O28
Space group P2_1 (No. 4), 88 atoms in the conventional cell
Cell: a = 4.769 Å, b = 8.107 Å, c = 26.324 Å, β = 90.85 °
Li ×2 at 0.8430 0.3676 0.8318
Li ×2 at 0.8409 0.3552 0.3323
Li ×2 at 0.6611 0.8682 0.9178
Li ×2 at 0.6626 0.8529 0.4190
Mn ×2 at 0.8487 0.9957 0.3175
V ×2 at 0.8566 0.0066 0.8182
V ×2 at 0.6503 0.5072 0.9318
V ×2 at 0.6510 0.4873 0.4318
P ×2 at 0.8556 0.1734 0.6292
P ×2 at 0.8303 0.7692 0.5220
P ×2 at 0.8560 0.1866 0.1312
P ×2 at 0.8314 0.7923 0.0210
P ×2 at 0.6658 0.2863 0.7278
P ×2 at 0.6421 0.6686 0.6202
P ×2 at 0.6604 0.2936 0.2289
P ×2 at 0.6387 0.6866 0.1189
O ×2 at 0.9972 0.8511 0.8735
O ×2 at 0.9507 0.5426 0.8798
O ×2 at 0.9155 0.6690 0.6505
O ×2 at 0.9977 0.8359 0.3769
O ×2 at 0.9524 0.5268 0.3797
O ×2 at 0.8484 0.4398 0.7253
O ×2 at 0.9095 0.6855 0.1497
O ×2 at 0.8713 0.3306 0.9630
O ×2 at 0.7723 0.1533 0.6876
O ×2 at 0.8427 0.4474 0.2271
O ×2 at 0.8092 0.7062 0.9704
O ×2 at 0.8739 0.3087 0.4614
O ×2 at 0.7124 0.6376 0.5621
O ×2 at 0.7787 0.1604 0.1891
O ×2 at 0.8126 0.6816 0.4716
O ×2 at 0.6981 0.2036 0.7788
O ×2 at 0.6440 0.9216 0.5216
O ×2 at 0.7148 0.6597 0.0608
O ×2 at 0.6375 0.8294 0.7876
O ×2 at 0.6848 0.2094 0.2795
O ×2 at 0.5837 0.1667 0.5984
O ×2 at 0.6469 0.9451 0.0218
O ×2 at 0.6378 0.8254 0.2846
O ×2 at 0.5862 0.1844 0.0999
O ×2 at 0.5539 0.0427 0.8701
O ×2 at 0.4959 0.8336 0.6235
O ×2 at 0.5090 0.3510 0.8768
O ×2 at 0.5501 0.0247 0.3677
Volume 508.8 Å³ per formula unit, formation energy -2623 kcal/mol

---

### Li3MnVP3O12
Space group P1 (No. 1), 40 atoms in the conventional cell
Cell: a = 8.288 Å, b = 8.322 Å, c = 8.543 Å, α = 117.86 °, β = 91.51 °, γ = 118.48 °
Li ×1 at 0.1855 0.6227 0.9373
Li ×1 at 0.3103 0.3859 0.3125
Li ×1 at 0.7021 0.6170 0.6862
Li ×1 at 0.2742 0.0149 0.3930
Li ×1 at 0.7427 0.9933 0.6129
Li ×1 at 0.8238 0.3709 0.0562
Mn ×1 at 0.1470 0.2153 0.8642
Mn ×1 at 0.6559 0.2139 0.3635
V ×1 at 0.3630 0.7895 0.6363
V ×1 at 0.8692 0.7821 0.1395
P ×1 at 0.0526 0.2741 0.5255
P ×1 at 0.5526 0.2871 0.7653
P ×1 at 0.7551 0.9890 0.9433
P ×1 at 0.4561 0.7246 0.2427
P ×1 at 0.2684 0.0156 0.0551
P ×1 at 0.9548 0.7197 0.4721
O ×1 at 0.1282 0.3453 0.7277
O ×1 at 0.0639 0.0848 0.3820
O ×1 at 0.3868 0.2691 0.8426
O ×1 at 0.5556 0.0828 0.7043
O ×1 at 0.1815 0.4675 0.5076
O ×1 at 0.9014 0.1599 0.9029
O ×1 at 0.7490 0.4759 0.9160
O ×1 at 0.1880 0.1400 0.0362
O ×1 at 0.3040 0.8809 0.8831
O ×1 at 0.5296 0.3105 0.6003
O ×1 at 0.4457 0.2019 0.2353
O ×1 at 0.1698 0.8020 0.5129
O ×1 at 0.8398 0.2031 0.4926
O ×1 at 0.5811 0.8073 0.7614
O ×1 at 0.4659 0.7001 0.4107
O ×1 at 0.7166 0.1254 0.1099
O ×1 at 0.8287 0.8629 0.9670
O ×1 at 0.2620 0.5401 0.0907
O ×1 at 0.1244 0.8446 0.0945
O ×1 at 0.8313 0.5266 0.4930
O ×1 at 0.4614 0.9339 0.3025
O ×1 at 0.6279 0.7388 0.1796
O ×1 at 0.9303 0.9002 0.6061
O ×1 at 0.8848 0.6427 0.2666
Volume 216.8 Å³ per formula unit, formation energy -1176 kcal/mol